Relaxed crystal structures (calculated, ±0.03 eV per atom)

### LiCuPO4
Space group P6_1 (No. 169), 168 atoms in the conventional cell
Cell: a = 9.689 Å, c = 22.854 Å
Li ×6; neighbours 3 O at 1.94–2.02 Å
Li ×6; neighbours 5 O at 1.94–2.41 Å
Li ×6; neighbours 6 O at 1.94–2.35 Å
Li ×6; neighbours 4 O at 1.87–1.97 Å
Cu ×6; neighbours 4 O at 1.91–1.99 Å
Cu ×6; neighbours 4 O at 1.93–1.96 Å
Cu ×6; neighbours 4 O at 1.87–2.08 Å
Cu ×6; neighbours 4 O at 1.89–2.00 Å
P ×6; neighbours 4 O at 1.53–1.56 Å
P ×6; neighbours 4 O at 1.53–1.55 Å
P ×6; neighbours 4 O at 1.53–1.56 Å
P ×6; neighbours 4 O at 1.53–1.55 Å
O ×6; neighbours 1 P at 1.56 Å, 1 Cu at 1.94 Å, 1 Li at 2.02 Å
O ×6; neighbours 1 P at 1.55 Å, 1 Cu at 1.99 Å, 1 Li at 2.00 Å
O ×6; neighbours 1 P at 1.54 Å, 1 Li at 1.87 Å, 1 Cu at 1.94 Å
O ×6; neighbours 1 P at 1.53 Å, 1 Li at 1.94 Å, 1 Cu at 1.96 Å
O ×6; neighbours 1 P at 1.54 Å, 1 Cu at 1.94 Å, 1 Li at 2.35 Å
O ×6; neighbours 1 P at 1.53 Å, 1 Cu at 1.92 Å, 1 Li at 2.10 Å
O ×6; neighbours 1 P at 1.56 Å, 1 Cu at 1.87 Å, 1 Li at 2.22 Å
O ×6; neighbours 1 P at 1.55 Å, 1 Cu at 1.91 Å, 1 Li at 1.93 Å
O ×6; neighbours 1 P at 1.53 Å, 1 Cu at 1.96 Å, 1 Li at 2.22 Å
O ×6; neighbours 1 P at 1.54 Å, 1 Cu at 1.91 Å, 1 Li at 1.92 Å
O ×6; neighbours 1 P at 1.53 Å, 1 Cu at 1.93 Å, 1 Li at 1.94 Å
O ×6; neighbours 1 P at 1.53 Å, 1 Cu at 2.00 Å, 2 Li at 2.08–2.21 Å
O ×6; neighbours 1 P at 1.53 Å, 1 Cu at 1.90 Å, 1 Li at 1.97 Å
O ×6; neighbours 1 P at 1.53 Å, 1 Cu at 2.08 Å, 2 Li at 2.12–2.41 Å
O ×6; neighbours 1 P at 1.53 Å, 1 Li at 1.94 Å, 1 Cu at 1.95 Å
O ×6; neighbours 1 P at 1.54 Å, 1 Cu at 1.89 Å, 1 Li at 2.02 Å
Volume 77.4 Å³ per formula unit, formation energy -14.62 eV per formula unit

### Li3Cu3P2O8
Space group P1 (No. 1), 16 atoms in the conventional cell
Cell: a = 5.020 Å, b = 5.456 Å, c = 6.044 Å, α = 89.36 °, β = 89.73 °, γ = 88.34 °
Li ×1; neighbours 4 O at 1.91–2.00 Å
Li ×1; neighbours 4 O at 1.96–2.00 Å
Li ×1; neighbours 4 O at 1.95–2.02 Å
Cu ×1; neighbours 4 O at 2.03–2.16 Å
Cu ×1; neighbours 4 O at 2.00–2.16 Å
Cu ×1; neighbours 4 O at 2.03–2.15 Å
P ×1; neighbours 4 O at 1.53–1.55 Å
P ×1; neighbours 4 O at 1.53–1.55 Å
O ×1; neighbours 1 P at 1.54 Å, 2 Li at 1.98 Å, 1 Cu at 2.10 Å
O ×1; neighbours 1 P at 1.53 Å, 1 Li at 1.91 Å, 2 Cu at 2.13 Å
O ×1; neighbours 1 P at 1.55 Å, 2 Li at 2.00–2.02 Å, 1 Cu at 2.06 Å
O ×1; neighbours 1 P at 1.55 Å, 2 Li at 1.97–2.00 Å, 1 Cu at 2.03 Å
O ×1; neighbours 1 P at 1.54 Å, 2 Li at 1.96 Å, 1 Cu at 2.12 Å
O ×1; neighbours 1 P at 1.53 Å, 1 Li at 1.96 Å, 2 Cu at 2.16 Å
O ×1; neighbours 1 P at 1.55 Å, 1 Li at 1.98 Å, 2 Cu at 2.00–2.15 Å
O ×1; neighbours 1 P at 1.55 Å, 1 Li at 1.95 Å, 2 Cu at 2.03–2.08 Å
Volume 165.5 Å³ per formula unit, formation energy -32.72 eV per formula unit

### LiCu5P3O13
Space group P2_1/m (No. 11), 44 atoms in the conventional cell
Cell: a = 8.151 Å, b = 6.139 Å, c = 9.620 Å, β = 92.65 °
Li ×2; neighbours 3 O at 1.95 Å
Cu ×4; neighbours 5 O at 1.89–2.31 Å
Cu ×2; neighbours 5 O at 1.85–2.16 Å
Cu ×2; neighbours 4 O at 1.90–1.95 Å
Cu ×2; neighbours 5 O at 1.95–2.07 Å
P ×2; neighbours 4 O at 1.54 Å
P ×2; neighbours 4 O at 1.53–1.57 Å
P ×2; neighbours 4 O at 1.50–1.55 Å
O ×2; neighbours 4 Cu at 1.87–1.98 Å
O ×4; neighbours 1 P at 1.55 Å, 2 Cu at 2.00–2.07 Å
O ×2; neighbours 1 P at 1.50 Å, 1 Cu at 1.85 Å
O ×2; neighbours 1 P at 1.55 Å, 3 Cu at 1.96–2.31 Å
O ×2; neighbours 1 P at 1.54 Å, 2 Cu at 1.95–2.13 Å
O ×4; neighbours 1 P at 1.55 Å, 2 Cu at 2.00–2.16 Å
O ×2; neighbours 1 P at 1.57 Å, 2 Cu at 1.96 Å
O ×4; neighbours 1 P at 1.53 Å, 1 Cu at 1.90 Å, 1 Li at 1.95 Å
O ×2; neighbours 1 P at 1.53 Å, 1 Cu at 1.94 Å
O ×2; neighbours 1 P at 1.54 Å, 1 Cu at 1.95 Å, 1 Li at 1.96 Å
Volume 240.4 Å³ per formula unit, formation energy -39.53 eV per formula unit

### LiCuPO4
Space group Pna2_1 (No. 33), 28 atoms in the conventional cell
Cell: a = 7.639 Å, b = 8.172 Å, c = 5.834 Å
Li ×4; neighbours 4 O at 1.88–2.02 Å
Cu ×4; neighbours 4 O at 1.91–1.93 Å
P ×4; neighbours 4 O at 1.53–1.55 Å
O ×4; neighbours 1 P at 1.54 Å, 1 Li at 1.88 Å, 1 Cu at 1.93 Å
O ×4; neighbours 1 P at 1.53 Å, 1 Cu at 1.93 Å, 1 Li at 2.01 Å
O ×4; neighbours 1 P at 1.53 Å, 1 Cu at 1.93 Å, 1 Li at 2.00 Å
O ×4; neighbours 1 P at 1.55 Å, 1 Cu at 1.91 Å, 1 Li at 2.02 Å
Volume 91.0 Å³ per formula unit, formation energy -14.57 eV per formula unit